# BaNi2P4 polymorphs (computed, ±1.1 kcal/mol)

1) Immm, 122.7 Å³ per formula unit, relative energy 0.0 kcal/mol; a = 5.783 Å, b = 6.443 Å, c = 6.588 Å
   Ba (0.500, 0.500, 0.000): 16 P at 3.29–3.68 Å, 8 Ni at 3.50–3.63 Å
   Ni (0.735, 0.000, 0.000): 4 P at 2.20–2.24 Å, 2 Ni at 2.72–3.07 Å, 4 Ba at 3.50–3.63 Å
   P (0.000, 0.746, 0.000): 2 P at 2.23 Å, 2 Ni at 2.24 Å, 4 Ba at 3.30–3.68 Å
   P (0.500, 0.000, 0.262): 2 Ni at 2.20 Å, 2 P at 2.23 Å, 4 Ba at 3.29–3.66 Å

2) I4/mmm, 122.7 Å³ per formula unit, relative energy 0.0 kcal/mol; a = 6.539 Å, c = 5.739 Å
   Ba (0.500, 0.500, 0.500): 16 P at 3.27–3.68 Å, 8 Ni at 3.57 Å
   Ni (0.000, 0.500, 0.750): 4 P at 2.22 Å, 2 Ni at 2.87 Å, 4 Ba at 3.57 Å
   P (0.500, 0.741, 0.000): 2 Ni at 2.22 Å, 2 P at 2.23 Å, 4 Ba at 3.27–3.68 Å

* * *

# LiBa2Ni2O4 polymorphs (±1.4 kcal/mol)

a) Cm, 129.2 Å³ per formula unit, energy above the lowest 13.3 kcal/mol
   Ba: 8 O at 2.63–3.42 Å
   Ba: 8 O at 2.61–3.11 Å
   Li: 2 O at 1.90 Å
   Ni: 4 O at 2.03–2.13 Å
   Ni: 4 O at 1.88–1.96 Å
   O: 1 Li at 1.90 Å, 2 Ni at 1.96–2.13 Å, 4 Ba at 2.63–3.11 Å
   O: 2 Ni at 1.88–2.03 Å, 4 Ba at 2.61–3.42 Å
b) C2/m, 138.0 Å³ per formula unit, energy above the lowest 0.0 kcal/mol
   Ba: 6 O at 2.56–2.93 Å
   Li: 4 O at 2.00 Å
   Ni: 4 O at 2.04 Å
   Ni: 4 O at 1.88 Å
   O: 2 Ni at 1.88–2.04 Å, 1 Li at 2.00 Å, 3 Ba at 2.56–2.93 Å

* * *

# BaMg14NiO16 polymorphs (±7 meV/atom)

a) Pmm2, 340.6 Å³ per formula unit, relative energy 0 meV/atom; a = 4.140 Å, b = 8.193 Å, c = 10.041 Å
   Ba: 6 O at 2.38–3.34 Å
   Mg: 5 to 6 O at 1.98–2.33 Å
   Ni: 6 O at 2.00–2.11 Å
   O: 3 to 6 Mg at 1.98–2.33 Å, 0 to 2 Ni at 2.00–2.11 Å, 0 to 2 Ba at 2.38–3.34 Å
b) Amm2, 324.5 Å³ per formula unit, relative energy 16 meV/atom; a = 4.220 Å, b = 12.415 Å, c = 12.386 Å
   Ba: 8 O at 2.26–3.44 Å
   Mg: 5 to 6 O at 1.91–2.41 Å
   Ni: 6 O at 2.11–2.15 Å
   O: 0 to 2 Ni at 2.11–2.15 Å, 2 to 6 Mg at 1.91–2.41 Å, 0 to 2 Ba at 2.26–3.44 Å

* * *

# Crystal structures (±0.03 eV/atom)

Ba2NiOsO6
Space group P-3m1 (No. 164), 30 atoms in the conventional cell
Cell: a = 5.703 Å, c = 14.001 Å
Ba ×2 at 0.0000 0.0000 0.2490; neighbours 12 O at 2.85–2.88 Å
Ba ×2 at 0.3333 0.6667 0.0893; neighbours 12 O at 2.82–2.90 Å
Ba ×2 at 0.3333 0.6667 0.4035; neighbours 12 O at 2.83–2.99 Å
Ni ×1 at 0.0000 0.0000 0.0000; neighbours 6 O at 2.06 Å
Ni ×2 at 0.3333 0.6667 0.6522; neighbours 6 O at 2.01–2.09 Å
Os ×1 at 0.0000 0.0000 0.5000; neighbours 6 O at 1.91 Å
Os ×2 at 0.3333 0.6667 0.8407; neighbours 6 O at 1.92–1.94 Å
O ×6 at 0.5130 0.4870 0.2457; neighbours 1 Os at 1.94 Å, 1 Ni at 2.09 Å, 4 Ba at 2.82–2.85 Å
O ×6 at 0.8284 0.1716 0.0837; neighbours 1 Os at 1.92 Å, 1 Ni at 2.06 Å, 4 Ba at 2.85–2.90 Å
O ×6 at 0.8412 0.1588 0.4217; neighbours 1 Os at 1.91 Å, 1 Ni at 2.01 Å, 4 Ba at 2.86–2.99 Å
Volume 131.5 Å³ per formula unit, formation energy -2.056 eV/atom

---

BaNi2P2O8
Space group R-3 (No. 148), 39 atoms in the conventional cell
Cell: a = 4.782 Å, c = 23.125 Å
Ba ×3 at 0.6667 0.3333 0.3333; neighbours 12 O at 2.83–3.11 Å
Ni ×6 at 0.6667 0.3333 0.1643; neighbours 6 O at 2.04 Å
P ×6 at 0.3333 0.6667 0.2402; neighbours 4 O at 1.51–1.55 Å
O ×6 at 0.3333 0.6667 0.3055; neighbours 1 P at 1.51 Å, 3 Ba at 2.83 Å
O ×18 at 0.6454 0.6761 0.1148; neighbours 1 P at 1.55 Å, 2 Ni at 2.04 Å, 1 Ba at 3.11 Å
Volume 152.6 Å³ per formula unit, formation energy -2.487 eV/atom

---

BaNi2Pr3O8
Space group Amm2 (No. 38), 28 atoms in the conventional cell
Cell: a = 5.409 Å, b = 5.358 Å, c = 12.550 Å
Ba ×2 at 0.5000 0.5000 0.6443; neighbours 9 O at 2.48–2.73 Å
Pr ×2 at 0.0000 0.0000 0.6363; neighbours 9 O at 2.28–2.76 Å
Pr ×2 at 0.0000 0.5000 0.8608; neighbours 9 O at 2.32–2.73 Å
Pr ×2 at 0.5000 0.0000 0.8644; neighbours 9 O at 2.32–2.77 Å
Ni ×2 at 0.5000 0.0000 0.5031; neighbours 6 O at 1.95–2.22 Å
Ni ×2 at 0.0000 0.5000 0.5034; neighbours 6 O at 1.86–2.33 Å
O ×2 at 0.0000 0.0000 0.8177; neighbours 5 Pr at 2.28–2.77 Å, 1 Ni at 2.33 Å
O ×2 at 0.5000 0.5000 0.8415; neighbours 1 Ni at 2.03 Å, 1 Ba at 2.48 Å, 4 Pr at 2.69–2.72 Å
O ×2 at 0.5000 0.0000 0.6798; neighbours 1 Ni at 2.22 Å, 3 Pr at 2.32–2.76 Å, 2 Ba at 2.72 Å
O ×2 at 0.0000 0.5000 0.6758; neighbours 1 Ni at 2.16 Å, 3 Pr at 2.32–2.72 Å, 2 Ba at 2.73 Å
O ×8 at 0.7641 0.2524 0.9935; neighbours 2 Ni at 1.86–1.95 Å, 3 Pr at 2.48–2.57 Å, 1 Ba at 2.73 Å
Volume 181.8 Å³ per formula unit, formation energy -2.807 eV/atom

---

BaSrNiPrO6
Space group F-43m (No. 216), 40 atoms in the conventional cell
Cell: a = 8.086 Å
Ba ×4 at 0.2500 0.2500 0.7500; neighbours 12 O at 2.86 Å
Sr ×4 at 0.2500 0.7500 0.7500; neighbours 12 O at 2.86 Å
Pr ×4 at 0.0000 0.0000 0.5000; neighbours 6 O at 2.15 Å
Ni ×4 at 0.5000 0.0000 0.5000; neighbours 6 O at 1.89 Å
O ×24 at 0.2336 0.0000 0.0000; neighbours 1 Ni at 1.89 Å, 1 Pr at 2.15 Å, 2 Sr at 2.86 Å, 2 Ba at 2.86 Å
Volume 132.2 Å³ per formula unit, formation energy -2.541 eV/atom

---

Ba4NiRe2O12
Space group R3m (No. 160), 57 atoms in the conventional cell
Cell: a = 5.725 Å, c = 27.883 Å
Ba ×3 at 0.6667 0.3333 0.6200; neighbours 12 O at 2.85–2.97 Å
Ba ×3 at 0.3333 0.6667 0.3797; neighbours 12 O at 2.87–2.95 Å
Ba ×3 at 0.6667 0.3333 0.4572; neighbours 12 O at 2.82–2.87 Å
Ba ×3 at 0.3333 0.6667 0.5382; neighbours 12 O at 2.79–2.95 Å
Re ×3 at 0.3333 0.6667 0.6644; neighbours 6 O at 1.81–1.94 Å
Re ×3 at 0.0000 0.0000 0.5071; neighbours 6 O at 1.81–1.97 Å
Ni ×3 at 0.0000 0.0000 0.4100; neighbours 6 O at 2.03–2.08 Å
O ×9 at 0.1515 0.8485 0.4617; neighbours 1 Re at 1.97 Å, 1 Ni at 2.08 Å, 4 Ba at 2.79–2.91 Å
O ×9 at 0.8415 0.1585 0.5390; neighbours 1 Re at 1.81 Å, 4 Ba at 2.85–2.87 Å
O ×9 at 0.1802 0.8198 0.6288; neighbours 1 Re at 1.81 Å, 4 Ba at 2.88–2.95 Å
O ×9 at 0.8238 0.1762 0.3728; neighbours 1 Re at 1.94 Å, 1 Ni at 2.03 Å, 4 Ba at 2.82–2.97 Å
Volume 263.8 Å³ per formula unit, formation energy -2.429 eV/atom

---

Ba2NiRuO6
Space group P6_3/mmc (No. 194), 40 atoms in the conventional cell
Cell: a = 5.654 Å, c = 18.734 Å
Ba ×4 at 0.3333 0.6667 0.1207; neighbours 12 O at 2.79–3.01 Å
Ba ×2 at 0.3333 0.6667 0.7500; neighbours 12 O at 2.83–2.85 Å
Ba ×2 at 0.0000 0.0000 0.0000; neighbours 12 O at 2.83–2.86 Å
Ni ×4 at 0.3333 0.6667 0.9431; neighbours 6 O at 1.95–2.08 Å
Ru ×4 at 0.0000 0.0000 0.1770; neighbours 6 O at 1.89–2.01 Å, 1 Ru at 2.74 Å
O ×12 at 0.8339 0.6678 0.1254; neighbours 1 Ru at 1.89 Å, 1 Ni at 2.08 Å, 4 Ba at 2.83–2.86 Å
O ×6 at 0.6986 0.8493 0.2500; neighbours 2 Ru at 2.01 Å, 4 Ba at 2.83–3.01 Å
O ×6 at 0.0000 0.5000 0.5000; neighbours 2 Ni at 1.95 Å, 4 Ba at 2.79–2.83 Å
Volume 129.6 Å³ per formula unit, formation energy -1.930 eV/atom

* * *

# BaMg6Ni polymorphs (±1.2 kcal/mol)

A) Amm2, 206.5 Å³ per formula unit, energy above the lowest 0.0 kcal/mol; a = 4.517 Å, b = 6.190 Å, c = 14.767 Å
   Ba (0.000, 0.000, 0.721): 12 Mg at 3.35–4.06 Å, 2 Ni at 3.46 Å, 2 Ba at 4.52 Å
   Mg (0.500, 0.245, 0.546): 1 Ni at 2.70 Å, 6 Mg at 2.89–3.16 Å, 2 Ba at 3.75 Å
   Mg (0.500, 0.500, 0.812): 4 Mg at 3.22 Å, 4 Ba at 4.06 Å
   Mg (0.000, 0.757, 0.924): 2 Ni at 2.74 Å, 7 Mg at 2.89–3.36 Å, 1 Ba at 3.35 Å
   Mg (0.000, 0.500, 0.627): 6 Mg at 3.01–3.36 Å, 2 Ba at 3.39 Å
   Ni (0.500, 0.000, 0.898): 6 Mg at 2.70–2.74 Å, 2 Ba at 3.46 Å

B) Amm2, 207.1 Å³ per formula unit, energy above the lowest 0.4 kcal/mol; a = 4.906 Å, b = 5.975 Å, c = 14.131 Å
   Ba (0.500, 0.500, 0.206): 2 Ni at 3.42 Å, 14 Mg at 3.45–4.05 Å, 2 Ba at 4.91 Å
   Mg (0.500, 0.243, 0.443): 1 Ni at 2.55 Å, 6 Mg at 2.90–3.08 Å, 2 Ba at 3.69–3.98 Å
   Mg (0.000, 0.764, 0.075): 6 Mg at 2.82–3.37 Å, 2 Ni at 2.84 Å, 2 Ba at 3.45 Å
   Mg (0.000, 0.000, 0.292): 4 Mg at 3.22–3.37 Å, 4 Ba at 4.05 Å
   Mg (0.000, 0.500, 0.378): 8 Mg at 3.04–3.22 Å, 2 Ba at 3.45 Å
   Ni (0.500, 0.000, 0.088): 6 Mg at 2.55–2.84 Å, 2 Ba at 3.42 Å

* * *

# Crystal structure (±0.03 eV per atom)

BaMg6NiO8
Space group P1 (No. 1), 16 atoms in the conventional cell
Cell: a = 4.144 Å, b = 4.144 Å, c = 10.911 Å, α = 90.12 °, β = 90.36 °, γ = 90.00 °
Ba ×1 at 0.0066 0.0023 0.5398
Mg ×1 at 0.4983 0.4994 0.0259
Mg ×1 at 0.5044 0.5015 0.3963
Mg ×1 at 0.5017 0.0006 0.2226
Mg ×1 at 0.4955 0.9983 0.8326
Mg ×1 at 0.0016 0.5006 0.2226
Mg ×1 at 0.9950 0.4984 0.8326
Ni ×1 at 0.9984 0.9994 0.0213
O ×1 at 0.0013 0.0005 0.2025
O ×1 at 0.9949 0.9983 0.8088
O ×1 at 0.5015 0.5005 0.2141
O ×1 at 0.4947 0.4982 0.8151
O ×1 at 0.4982 0.9994 0.0159
O ×1 at 0.5050 0.0016 0.4170
O ×1 at 0.9981 0.4994 0.0159
O ×1 at 0.0048 0.5017 0.4170
Volume 187.4 Å³ per formula unit, formation energy -43.25 eV per formula unit

* * *

# Ba2MgNi2O6 polymorphs (±7 kJ/mol)

A) P3m1, 148.4 Å³ per formula unit, relative energy 237.5 kJ/mol
   Ba: 9 O at 2.69–2.94 Å
   Mg: 3 O at 1.86 Å
   Ni: 6 O at 1.86–2.10 Å
   O: 0 to 1 Mg at 1.86 Å, 2 Ni at 1.86–2.10 Å, 3 Ba at 2.69–2.94 Å
B) Cm, 149.0 Å³ per formula unit, relative energy 66.4 kJ/mol
   Ba: 9 to 10 O at 2.51–3.36 Å
   Mg: 5 O at 1.99–2.13 Å
   Ni: 5 O at 1.85–2.22 Å
   O: 0 to 2 Ni at 1.85–2.22 Å, 0 to 1 Mg at 1.99–2.13 Å, 3 to 4 Ba at 2.51–3.36 Å
C) Cm, 141.9 Å³ per formula unit, relative energy 29.5 kJ/mol
   Ba: 9 O at 2.54–2.94 Å
   Mg: 5 O at 1.99–2.11 Å
   Ni: 4 to 6 O at 1.85–2.02 Å
   O: 1 to 2 Ni at 1.85–2.02 Å, 0 to 1 Mg at 1.99–2.11 Å, 3 Ba at 2.54–2.94 Å
D) P1, 143.4 Å³ per formula unit, relative energy 73.5 kJ/mol
   Ba: 10 O at 2.53–3.43 Å
   Mg: 5 O at 1.98–2.26 Å
   Ni: 5 O at 1.83–2.13 Å
   O: 1 to 2 Ni at 1.83–2.13 Å, 0 to 1 Mg at 1.98–2.26 Å, 2 to 4 Ba at 2.53–3.43 Å
E) Imm2, 144.0 Å³ per formula unit, relative energy 0.0 kJ/mol
   Ba: 12 O at 2.71–3.51 Å
   Mg: 5 O at 1.99–2.04 Å
   Ni: 4 to 5 O at 1.85–1.88 Å
   O: 0 to 2 Ni at 1.85–1.88 Å, 0 to 1 Mg at 1.99–2.04 Å, 4 Ba at 2.71–3.51 Å
F) C2/m, 146.7 Å³ per formula unit, relative energy 42.2 kJ/mol
   Ba: 10 O at 2.63–3.37 Å
   Mg: 4 O at 1.96 Å
   Ni: 6 O at 1.87–2.26 Å
   O: 2 Ni at 1.87–2.26 Å, 0 to 1 Mg at 1.96 Å, 3 to 4 Ba at 2.63–3.37 Å

* * *

# Na4Ni2C4SO16 polymorphs (±7 meV/atom)

a) Fddd, 306.3 Å³ per formula unit, energy above the lowest 14 meV/atom; a = 13.271 Å, b = 13.356 Å, c = 13.827 Å
   Na: 6 O at 2.28–2.44 Å
   Ni: 6 O at 1.90–2.09 Å
   C: 3 O at 1.27–1.30 Å
   S: 4 O at 1.48 Å
   O: 0 to 1 C at 1.27–1.30 Å, 0 to 1 Ni at 1.90–2.09 Å, 1 to 2 Na at 2.28–2.44 Å, 0 to 1 S at 1.48 Å

b) P1, 307.9 Å³ per formula unit, energy above the lowest 0 meV/atom; a = 9.421 Å, b = 9.429 Å, c = 9.446 Å, α = 90.1 °, β = 119.1 °, γ = 118.3 °
   Na: 6 to 7 O at 2.20–2.93 Å
   Ni: 6 O at 1.84–2.13 Å
   C: 3 O at 1.25–1.32 Å
   S: 4 O at 1.45–1.50 Å
   O: 0 to 1 S at 1.45–1.50 Å, 0 to 3 Na at 2.20–2.93 Å, 0 to 1 C at 1.25–1.32 Å, 0 to 1 Ni at 1.84–2.13 Å